## Crystal structures (calculated, ±0.03 eV/atom)

### CaPIO8
Space group P2/c (No. 13), 22 atoms in the conventional cell
Cell: a = 7.005 Å, b = 7.663 Å, c = 6.865 Å, β = 110.65 °
Ca ×2 at 0.0000 0.3894 0.7500; neighbours 6 O at 2.27–2.48 Å
P ×2 at 0.0000 0.7806 0.7500; neighbours 4 O at 1.49–1.61 Å
I ×2 at 0.5000 0.1534 0.7500; neighbours 4 O at 1.77–2.09 Å
O ×4 at 0.8288 0.9252 0.6411; neighbours 1 O at 1.48 Å, 1 P at 1.61 Å
O ×4 at 0.9504 0.6703 0.9047; neighbours 1 P at 1.49 Å, 2 Ca at 2.32–2.48 Å
O ×4 at 0.6815 0.2940 0.7062; neighbours 1 I at 1.77 Å, 1 Ca at 2.27 Å
O ×4 at 0.6355 0.8258 0.5729; neighbours 1 O at 1.48 Å, 1 I at 2.09 Å
Volume 172.4 Å³ per formula unit, formation energy -1.392 eV/atom

---

### CaPbI4
Space group P2_1/c (No. 14), 24 atoms in the conventional cell
Cell: a = 9.461 Å, b = 7.341 Å, c = 17.223 Å, β = 122.18 °
Ca ×4 at 0.2508 0.4046 0.1291; neighbours 6 I at 3.12–3.20 Å
Pb ×4 at 0.2484 0.0826 0.3703; neighbours 6 I at 3.18–3.25 Å
I ×4 at 0.9907 0.2318 0.1693; neighbours 1 Ca at 3.16 Å, 2 Pb at 3.18–3.25 Å
I ×4 at 0.0038 0.7348 0.0711; neighbours 2 Ca at 3.14 Å, 1 Pb at 3.24 Å
I ×4 at 0.5090 0.2485 0.3227; neighbours 2 Ca at 3.12–3.20 Å, 1 Pb at 3.22 Å
I ×4 at 0.4932 0.2480 0.0705; neighbours 1 Ca at 3.17 Å, 2 Pb at 3.21–3.22 Å
Volume 253.1 Å³ per formula unit, formation energy -1.139 eV/atom

---

### CaPbI6
Space group Fdd2 (No. 43), 128 atoms in the conventional cell
Cell: a = 15.779 Å, b = 27.750 Å, c = 12.106 Å
Ca ×16 at 0.0555 0.0704 0.2221; neighbours 6 I at 3.08–3.32 Å
Pb ×16 at 0.8322 0.1540 0.3586; neighbours 7 I at 3.04–3.87 Å
I ×16 at 0.7042 0.1189 0.5857; neighbours 1 I at 2.97 Å, 1 Ca at 3.17 Å, 1 Pb at 3.55 Å
I ×16 at 0.8675 0.2796 0.8965; neighbours 2 Ca at 3.08 Å
I ×16 at 0.7961 0.4196 0.9153; neighbours 1 Pb at 3.06 Å, 2 Ca at 3.26–3.32 Å
I ×16 at 0.9250 0.1936 0.6400; neighbours 2 I at 2.88–2.97 Å, 2 Pb at 3.69–3.87 Å
I ×16 at 0.8631 0.0028 0.7008; neighbours 1 I at 2.88 Å, 1 Pb at 3.08 Å
I ×16 at 0.9479 0.0632 0.4447; neighbours 2 Pb at 3.04–3.28 Å, 1 Ca at 3.19 Å
Volume 331.3 Å³ per formula unit, formation energy -0.825 eV/atom

---

### Ca3Pb3I14
Space group P-1 (No. 2), 40 atoms in the conventional cell
Cell: a = 4.391 Å, b = 15.887 Å, c = 23.240 Å, α = 101.03 °, β = 93.13 °, γ = 91.90 °
Ca ×2 at 0.3058 0.7572 0.0265; neighbours 6 I at 3.07–3.16 Å
Ca ×2 at 0.7358 0.8786 0.6361; neighbours 6 I at 3.05–3.19 Å
Ca ×2 at 0.7758 0.5249 0.2933; neighbours 6 I at 3.10–3.13 Å
Pb ×2 at 0.7089 0.9269 0.2117; neighbours 7 I at 3.16–3.58 Å
Pb ×2 at 0.2988 0.6730 0.4650; neighbours 7 I at 3.21–3.43 Å
Pb ×2 at 0.2289 0.3874 0.1340; neighbours 6 I at 3.18–3.24 Å
I ×2 at 0.8285 0.9001 0.0307; neighbours 2 Ca at 3.13–3.16 Å, 1 I at 3.26 Å
I ×2 at 0.2568 0.9251 0.3130; neighbours 1 Ca at 3.12 Å, 2 Pb at 3.16–3.28 Å
I ×2 at 0.2450 0.7698 0.1588; neighbours 1 Ca at 3.07 Å, 2 Pb at 3.18–3.58 Å
I ×2 at 0.2076 0.9257 0.5495; neighbours 2 Ca at 3.14–3.19 Å, 1 I at 3.27 Å
I ×2 at 0.8173 0.8166 0.4340; neighbours 1 I at 3.27 Å, 2 Pb at 3.31–3.37 Å
I ×2 at 0.7895 0.9728 0.8608; neighbours 1 I at 3.26 Å, 2 Pb at 3.32–3.38 Å
I ×2 at 0.2632 0.8603 0.7266; neighbours 2 Ca at 3.08–3.10 Å, 1 Pb at 3.41 Å
I ×2 at 0.2998 0.6647 0.3185; neighbours 2 Ca at 3.10 Å, 1 Pb at 3.38 Å
I ×2 at 0.7500 0.5366 0.1609; neighbours 1 Ca at 3.11 Å, 2 Pb at 3.19–3.21 Å
I ×2 at 0.7978 0.6931 0.5747; neighbours 1 Ca at 3.05 Å, 2 Pb at 3.23–3.43 Å
I ×2 at 0.2971 0.7625 0.8915; neighbours 1 Ca at 3.15 Å, 2 Pb at 3.21 Å
I ×2 at 0.7687 0.5248 0.4265; neighbours 1 Ca at 3.10 Å, 2 Pb at 3.21 Å
I ×2 at 0.2175 0.3834 0.9942; neighbours 2 Ca at 3.10 Å, 1 Pb at 3.24 Å
I ×2 at 0.7467 0.6180 0.7299; neighbours 2 Ca at 3.12 Å, 1 Pb at 3.18 Å
Volume 793.6 Å³ per formula unit, formation energy -1.017 eV/atom

---

### CaPbI4
Space group P2_1/c (No. 14), 24 atoms in the conventional cell
Cell: a = 7.856 Å, b = 14.415 Å, c = 8.829 Å, β = 91.71 °
Ca ×4 at 0.5906 0.1315 0.1452; neighbours 6 I at 3.05–3.18 Å
Pb ×4 at 0.9049 0.8770 0.1651; neighbours 6 I at 3.02–3.39 Å
I ×4 at 0.9056 0.2526 0.0955; neighbours 1 Ca at 3.07 Å, 2 Pb at 3.12–3.35 Å
I ×4 at 0.7316 0.4985 0.3865; neighbours 2 Ca at 3.18 Å, 2 Pb at 3.31–3.39 Å
I ×4 at 0.5926 0.7456 0.1055; neighbours 1 Pb at 3.13 Å, 2 Ca at 3.13–3.15 Å
I ×4 at 0.7413 0.0039 0.3900; neighbours 1 Pb at 3.02 Å, 1 Ca at 3.05 Å
Volume 249.8 Å³ per formula unit, formation energy -1.181 eV/atom

---

### CaPbI4
Space group P2/m (No. 10), 6 atoms in the conventional cell
Cell: a = 6.895 Å, b = 4.489 Å, c = 7.862 Å, β = 90.37 °
Ca ×1 at 0.0000 0.5000 0.5000; neighbours 6 I at 3.12 Å
Pb ×1 at 0.0000 0.0000 0.0000; neighbours 6 I at 3.21 Å
I ×2 at 0.2574 0.0000 0.3417; neighbours 2 Ca at 3.13 Å, 1 Pb at 3.21 Å
I ×2 at 0.2645 0.5000 0.8242; neighbours 1 Ca at 3.12 Å, 2 Pb at 3.21 Å
Volume 243.3 Å³ per formula unit, formation energy -1.226 eV/atom

---

### CaPbI6
Space group Fdd2 (No. 43), 128 atoms in the conventional cell
Cell: a = 19.880 Å, b = 21.772 Å, c = 12.530 Å
Ca ×16 at 0.3939 0.3639 0.8191; neighbours 6 I at 3.04–3.23 Å
Pb ×16 at 0.3423 0.6456 0.2404; neighbours 7 I at 3.05–3.98 Å
I ×16 at 0.3236 0.5259 0.1064; neighbours 1 I at 2.93 Å, 1 Pb at 3.12 Å
I ×16 at 0.0641 0.4378 0.8780; neighbours 1 Ca at 3.08 Å, 3 Pb at 3.12–3.93 Å
I ×16 at 0.2560 0.4120 0.8983; neighbours 1 Pb at 3.05 Å, 2 Ca at 3.10–3.14 Å
I ×16 at 0.4643 0.3426 0.1623; neighbours 2 I at 2.91–2.93 Å, 1 Pb at 3.98 Å
I ×16 at 0.2542 0.3427 0.2195; neighbours 1 I at 2.91 Å, 1 Ca at 3.04 Å
I ×16 at 0.3596 0.7415 0.4379; neighbours 2 Ca at 3.13–3.23 Å, 1 Pb at 3.26 Å
Volume 338.9 Å³ per formula unit, formation energy -0.831 eV/atom

---

### RbCaI3
Space group Pnma (No. 62), 20 atoms in the conventional cell
Cell: a = 10.293 Å, b = 4.620 Å, c = 16.982 Å
Rb ×4 at 0.5707 0.2500 0.1764; neighbours 9 I at 3.72–4.34 Å
Ca ×4 at 0.6672 0.7500 0.4437; neighbours 6 I at 3.03–3.15 Å
I ×4 at 0.8379 0.2500 0.5106; neighbours 2 Ca at 3.12 Å, 3 Rb at 3.76–3.98 Å
I ×4 at 0.5238 0.7500 0.6071; neighbours 3 Ca at 3.14 Å, 2 Rb at 3.80–4.34 Å
I ×4 at 0.7951 0.7500 0.2830; neighbours 1 Ca at 3.03 Å, 4 Rb at 3.72 Å
Volume 201.9 Å³ per formula unit, formation energy -1.826 eV/atom